# Lowest-energy products of mixtures of solids, 0 K (computed)

Hg2F2 + LiF: no products of lower energy found
SnF2 + Cd ⟶ Sn + CdF2   -0.24 ± 0.08 eV
Bi2O3 + Dy2O3: no products of lower energy found
2 Eu2O3 + Hf ⟶ 3 EuO + EuHfO3   -2.34 ± 0.2 eV
10 BF3 + 15 Mn ⟶ 6 MnB + 7 MnF2 + 2 MnB2F8   -14.90 ± 0.8 eV
4 WCl6 + 6 Ti ⟶ W + 6 TiCl3 + 3 WCl2   -27.08 ± 0.7 eV

---

SnSe2 + BeSe: no products of lower energy found
EuSe + Pb: no products of lower energy found
Y2Te3 + Tm2Te3: no products of lower energy found
GdN + LaN: no products of lower energy found
ZrO2 + Sb2O5: no products of lower energy found
3 SmBr3 + Ce ⟶ CeBr3 + 3 SmBr2   -3.60 ± 0.3 eV
Lu2O3 + EuO ⟶ EuLu2O4   -0.09 ± 0.12 eV
SrF2 + NaF: no products of lower energy found
RbBr + Zn: no products of lower energy found
3 PtI4 + 4 In ⟶ 3 Pt + 4 InI3   -7.38 ± 0.4 eV

---

B2O3 + 3 Fe2O3 → 2 Fe3BO6   -0.23 ± 0.3 eV
5 RuS2 + 6 Np → 5 Ru + 2 Np3S5   -21.42 ± 1.8 eV
CdS + Bi2S3: no products of lower energy found
Ce2S3 + La2S3: no products of lower energy found
PdF4 + LaF3: no products of lower energy found
3 PdCl2 + 2 Dy → 3 Pd + 2 DyCl3   -15.38 ± 0.2 eV
RhF3 + NdF3: no products of lower energy found
Tm2O3 + 3 Ca → 2 Tm + 3 CaO   -0.05 ± 0.16 eV
6 P2Se5 + 15 Re → 2 ReP4 + 4 PSe + 13 ReSe2   -20.27 ± 1.5 eV
Bi2Te3 + 3 Mg → 2 Bi + 3 MgTe   -5.59 ± 0.3 eV

---

FeBr3 + Nd → Fe + NdBr3   -589 ± 10 kJ/mol
PaBr5 + NbBr5: no products of lower energy found